Crystal structure (computed, ±0.7 kcal/mol per atom)

MgFe6O10F2
Space group P1 (No. 1), 19 atoms in the conventional cell
Cell: a = 5.376 Å, b = 5.637 Å, c = 7.485 Å, α = 68.18 °, β = 71.30 °, γ = 67.95 °
Mg ×1 at 0.9358 0.5576 0.4840; neighbours 5 O at 1.90–2.32 Å, 1 F at 1.90 Å
Fe ×1 at 0.6359 0.6751 0.8297; neighbours 5 O at 1.92–2.01 Å, 1 F at 2.27 Å
Fe ×1 at 0.3514 0.3386 0.6816; neighbours 6 O at 1.78–1.97 Å
Fe ×1 at 0.5667 0.6375 0.2387; neighbours 5 O at 1.84–2.46 Å, 1 F at 1.94 Å
Fe ×1 at 0.3211 0.3142 0.1616; neighbours 6 O at 1.90–2.25 Å
Fe ×1 at 0.0268 0.0171 0.5203; neighbours 5 O at 1.96–2.04 Å, 1 F at 2.24 Å
Fe ×1 at 0.0095 0.0422 0.0018; neighbours 4 O at 1.89–2.01 Å, 2 F at 2.00–2.09 Å
O ×1 at 0.0241 0.6519 0.6776; neighbours 1 Mg at 1.95 Å, 3 Fe at 1.96–2.01 Å
O ×1 at 0.3713 0.9500 0.3270; neighbours 3 Fe at 1.92–1.96 Å
O ×1 at 0.2564 0.2519 0.9501; neighbours 3 Fe at 1.83–1.95 Å
O ×1 at 0.5563 0.5472 0.6563; neighbours 2 Fe at 1.82–1.92 Å, 1 Mg at 2.04 Å
O ×1 at 0.3554 0.4217 0.4124; neighbours 3 Fe at 1.84–2.25 Å, 1 Mg at 2.05 Å
O ×1 at 0.0943 0.1504 0.7059; neighbours 3 Fe at 1.97–2.01 Å, 1 Mg at 2.32 Å
O ×1 at 0.9262 0.3792 0.3159; neighbours 1 Mg at 1.90 Å, 3 Fe at 2.03 Å
O ×1 at 0.6317 0.0458 0.6681; neighbours 3 Fe at 1.78–2.03 Å
O ×1 at 0.3173 0.7212 0.0438; neighbours 4 Fe at 1.94–2.12 Å
O ×1 at 0.6970 0.3346 0.0364; neighbours 4 Fe at 1.89–2.46 Å
F ×1 at 0.9040 0.9085 0.3089; neighbours 1 Mg at 1.90 Å, 2 Fe at 2.09–2.24 Å
F ×1 at 0.7926 0.8173 0.0077; neighbours 3 Fe at 1.94–2.27 Å
Volume 190.8 Å³ per formula unit, formation energy −768 kcal/mol

Crystal structures (±0.05 eV/atom)

NaEuHg2
Space group Fm-3m (No. 225), 16 atoms in the conventional cell
Cell: a = 7.535 Å
Na ×4 at 0.5000 0.0000 0.5000; neighbours 8 Hg at 3.26 Å, 6 Eu at 3.77 Å
Eu ×4 at 0.0000 0.0000 0.5000; neighbours 8 Hg at 3.26 Å, 6 Na at 3.77 Å
Hg ×8 at 0.7500 0.7500 0.2500; neighbours 4 Eu at 3.26 Å, 4 Na at 3.26 Å
Volume 106.9 Å³ per formula unit, formation energy -0.429 eV/atom
Same arrangement of atoms: HoTmHg2, Be2MnCo, Li2AuBi, LaCeZn2

Rb6Si10O23
Space group Amm2 (No. 38), 78 atoms in the conventional cell
Cell: a = 8.069 Å, b = 16.381 Å, c = 9.277 Å
Rb ×4 at 0.5000 0.1213 0.8635; neighbours 11 O at 3.02–3.65 Å
Rb ×2 at 0.5000 0.5000 0.7289; neighbours 9 O at 2.99–3.43 Å
Rb ×2 at 0.0000 0.5000 0.7307; neighbours 10 O at 3.06–3.33 Å
Rb ×4 at 0.0000 0.1187 0.8659; neighbours 9 O at 2.99–3.68 Å
Si ×4 at 0.7001 0.5000 0.0846; neighbours 4 O at 1.56–1.64 Å
Si ×8 at 0.1879 0.3299 0.9675; neighbours 4 O at 1.60–1.62 Å
Si ×8 at 0.6898 0.2040 0.1724; neighbours 4 O at 1.56–1.65 Å
O ×8 at 0.3033 0.2136 0.3493; neighbours 2 Si at 1.61–1.65 Å, 2 Rb at 3.14–3.68 Å
O ×8 at 0.2331 0.0756 0.4843; neighbours 2 Si at 1.60–1.64 Å, 2 Rb at 3.26–3.43 Å
O ×8 at 0.2016 0.2840 0.1201; neighbours 2 Si at 1.61–1.65 Å, 2 Rb at 3.22–3.65 Å
O ×4 at 0.7539 0.0000 0.7464; neighbours 1 Si at 1.56 Å, 4 Rb at 2.99–3.05 Å
O ×8 at 0.7447 0.1196 0.1097; neighbours 1 Si at 1.56 Å, 4 Rb at 2.99–3.06 Å
O ×4 at 0.5000 0.2303 0.1324; neighbours 2 Si at 1.63 Å, 2 Rb at 3.07–3.24 Å
O ×2 at 0.5000 0.5000 0.0603; neighbours 2 Si at 1.63 Å, 3 Rb at 3.07–3.44 Å
O ×4 at 0.0000 0.1767 0.4084; neighbours 2 Si at 1.62 Å, 2 Rb at 3.33–3.37 Å
Volume 613.2 Å³ per formula unit, formation energy -2.964 eV/atom